## Crystal structure (calculated, machine-learned potential, ±0.05 eV per atom)

NdFeSi2
Space group Cmcm (No. 63), 16 atoms in the conventional cell
Cell: a = 4.070 Å, b = 16.777 Å, c = 4.001 Å
Nd ×4 at 0.5000 0.3939 0.7500; neighbours 11 Si at 3.08–3.49 Å, 4 Fe at 3.14 Å, 6 Nd at 4.00–4.08 Å
Fe ×4 at 0.5000 0.2496 0.2500; neighbours 4 Si at 2.27–2.31 Å, 4 Fe at 2.85 Å, 4 Nd at 3.14 Å
Si ×4 at 0.5000 0.1856 0.7500; neighbours 4 Fe at 2.27–2.31 Å, 1 Si at 2.49 Å, 5 Nd at 3.15–3.49 Å
Si ×4 at 0.0000 0.4627 0.2500; neighbours 3 Si at 2.36–2.49 Å, 6 Nd at 3.08–3.15 Å
Volume 68.3 Å³ per formula unit, formation energy -2.68 eV per formula unit